## Relaxed crystal structures (computed, machine-learned potential, ±0.05 eV per atom)

### Sr3MgTi2O7
Space group Cm (No. 8), 26 atoms in the conventional cell
Cell: a = 19.987 Å, b = 3.889 Å, c = 5.522 Å, β = 102.95 °
Sr ×2; neighbours 6 O at 2.41–2.59 Å
Sr ×2; neighbours 6 O at 2.40–3.23 Å
Sr ×2; neighbours 6 O at 2.46–2.62 Å
Mg ×2; neighbours 4 O at 1.96–2.00 Å
Ti ×2; neighbours 5 O at 1.82–2.59 Å
Ti ×2; neighbours 5 O at 1.79–2.04 Å
O ×2; neighbours 2 Ti at 1.99 Å, 1 Mg at 1.99 Å, 1 Sr at 2.59 Å
O ×2; neighbours 1 Ti at 1.81 Å, 3 Sr at 2.46–2.53 Å
O ×2; neighbours 2 Mg at 1.96 Å, 2 Ti at 2.04–2.59 Å, 2 Sr at 2.76–2.82 Å
O ×2; neighbours 1 Ti at 1.90 Å, 3 Sr at 2.40–2.53 Å
O ×2; neighbours 1 Mg at 2.00 Å, 2 Ti at 2.09 Å, 3 Sr at 2.62–3.23 Å
O ×2; neighbours 1 Ti at 1.79 Å, 3 Sr at 2.53–2.58 Å
O ×2; neighbours 1 Ti at 1.82 Å, 3 Sr at 2.41–2.54 Å
Volume 209.1 Å³ per formula unit, formation energy −38.28 eV per formula unit

### MgBi
Space group C2/m (No. 12), 4 atoms in the conventional cell
Cell: a = 7.360 Å, b = 3.605 Å, c = 4.882 Å, β = 124.82 °
Mg ×2; neighbours 6 Bi at 3.03 Å
Bi ×2; neighbours 6 Mg at 3.03 Å, 2 Bi at 3.60 Å
Volume 53.2 Å³ per formula unit, formation energy −0.41 eV per formula unit